Crystal structures (computed, ±1.2 kcal/mol per atom)

GeAs2O9
Space group P1 (No. 1), 48 atoms in the conventional cell
Cell: a = 5.892 Å, b = 7.539 Å, c = 14.852 Å, α = 79.50 °, β = 89.94 °, γ = 90.00 °
Ge ×1; neighbours 5 O at 1.75–1.91 Å
Ge ×1; neighbours 5 O at 1.75–1.91 Å
Ge ×1; neighbours 5 O at 1.75–1.91 Å
Ge ×1; neighbours 5 O at 1.75–1.91 Å
As ×1; neighbours 4 O at 1.59–1.80 Å
As ×1; neighbours 4 O at 1.59–1.80 Å
As ×1; neighbours 4 O at 1.59–1.80 Å
As ×1; neighbours 4 O at 1.59–1.80 Å
As ×1; neighbours 4 O at 1.66–1.71 Å
As ×1; neighbours 4 O at 1.66–1.71 Å
As ×1; neighbours 4 O at 1.66–1.71 Å
As ×1; neighbours 4 O at 1.66–1.71 Å
O ×1; neighbours 2 As at 1.71–1.80 Å
O ×1; neighbours 2 As at 1.71–1.80 Å
O ×1; neighbours 2 As at 1.71–1.80 Å
O ×1; neighbours 2 As at 1.71–1.80 Å
O ×1; neighbours 1 O at 1.21 Å
O ×1; neighbours 1 O at 1.21 Å
O ×1; neighbours 1 O at 1.21 Å
O ×1; neighbours 1 O at 1.21 Å
O ×1; neighbours 1 As at 1.72 Å, 1 Ge at 1.75 Å
O ×1; neighbours 1 As at 1.72 Å, 1 Ge at 1.75 Å
O ×1; neighbours 1 As at 1.72 Å, 1 Ge at 1.75 Å
O ×1; neighbours 1 As at 1.72 Å, 1 Ge at 1.75 Å
O ×1; neighbours 1 As at 1.69 Å, 1 Ge at 1.80 Å
O ×1; neighbours 1 As at 1.69 Å, 1 Ge at 1.80 Å
O ×1; neighbours 1 As at 1.69 Å, 1 Ge at 1.80 Å
O ×1; neighbours 1 As at 1.69 Å, 1 Ge at 1.80 Å
O ×1; neighbours 1 As at 1.59 Å
O ×1; neighbours 1 As at 1.59 Å
O ×1; neighbours 1 As at 1.59 Å
O ×1; neighbours 1 As at 1.59 Å
O ×1; neighbours 1 O at 1.21 Å
O ×1; neighbours 1 O at 1.21 Å
O ×1; neighbours 1 O at 1.21 Å
O ×1; neighbours 1 O at 1.21 Å
O ×1; neighbours 1 As at 1.69 Å, 1 Ge at 1.81 Å
O ×1; neighbours 1 As at 1.69 Å, 1 Ge at 1.81 Å
O ×1; neighbours 1 As at 1.69 Å, 1 Ge at 1.81 Å
O ×1; neighbours 1 As at 1.69 Å, 1 Ge at 1.81 Å
O ×1; neighbours 1 As at 1.66 Å, 1 Ge at 1.91 Å
O ×1; neighbours 1 As at 1.66 Å, 1 Ge at 1.91 Å
O ×1; neighbours 1 As at 1.66 Å, 1 Ge at 1.91 Å
O ×1; neighbours 1 As at 1.66 Å, 1 Ge at 1.91 Å
O ×1; neighbours 1 As at 1.68 Å, 1 Ge at 1.81 Å
O ×1; neighbours 1 As at 1.67 Å, 1 Ge at 1.81 Å
O ×1; neighbours 1 As at 1.68 Å, 1 Ge at 1.81 Å
O ×1; neighbours 1 As at 1.67 Å, 1 Ge at 1.81 Å
Volume 162.2 Å³ per formula unit, formation energy -331 kcal/mol

---

RbGe3As3
Space group Pnma (No. 62), 28 atoms in the conventional cell
Cell: a = 9.911 Å, b = 3.812 Å, c = 19.034 Å
Rb ×4; neighbours 7 As at 3.41–3.94 Å, 2 Ge at 3.61 Å, 4 Rb at 3.81–5.10 Å
Ge ×4; neighbours 4 As at 2.41–2.46 Å
Ge ×4; neighbours 3 As at 2.48 Å, 1 Ge at 2.55 Å
Ge ×4; neighbours 2 As at 2.52 Å, 1 Ge at 2.55 Å, 2 Rb at 3.61 Å
As ×4; neighbours 3 Ge at 2.46–2.48 Å, 3 Rb at 3.68–3.80 Å
As ×4; neighbours 3 Ge at 2.41–2.52 Å, 3 Rb at 3.44–3.94 Å
As ×4; neighbours 3 Ge at 2.42–2.48 Å, 1 Rb at 3.41 Å
Volume 179.8 Å³ per formula unit, formation energy -38 kcal/mol

---

Rb2Zn3GeAs4
Space group C222 (No. 21), 20 atoms in the conventional cell
Cell: a = 5.791 Å, b = 14.475 Å, c = 5.782 Å
Rb ×4; neighbours 8 As at 3.53–3.62 Å, 4 Rb at 4.08–4.11 Å, 6 Zn at 4.15 Å, 2 Ge at 4.16 Å
Zn ×2; neighbours 4 As at 2.61 Å, 4 Zn at 2.89 Å, 4 Rb at 4.15 Å
Zn ×2; neighbours 4 As at 2.55 Å, 2 Zn at 2.89 Å, 2 Ge at 2.90 Å, 4 Rb at 4.16 Å
Zn ×2; neighbours 4 As at 2.55 Å, 2 Ge at 2.89 Å, 2 Zn at 2.90 Å, 4 Rb at 4.15 Å
Ge ×2; neighbours 4 As at 2.49 Å, 4 Zn at 2.89 Å, 4 Rb at 4.16 Å
As ×8; neighbours 1 Ge at 2.49 Å, 3 Zn at 2.55–2.61 Å, 4 Rb at 3.53–3.62 Å
Volume 242.3 Å³ per formula unit, formation energy -94 kcal/mol

---

ReGeAs
Space group C2/m (No. 12), 12 atoms in the conventional cell
Cell: a = 9.077 Å, b = 3.197 Å, c = 7.681 Å, β = 121.00 °
Re ×4; neighbours 3 As at 2.48–2.53 Å, 5 Ge at 2.64–2.70 Å, 3 Re at 3.04–3.20 Å
Ge ×4; neighbours 5 Re at 2.64–2.70 Å, 2 Ge at 2.79 Å
As ×4; neighbours 3 As at 2.34–2.76 Å, 3 Re at 2.48–2.53 Å
Volume 47.8 Å³ per formula unit, formation energy -5 kcal/mol

---

GeAsSe
Space group Pnna (No. 52), 24 atoms in the conventional cell
Cell: a = 5.070 Å, b = 10.141 Å, c = 11.658 Å
Ge ×4; neighbours 2 Se at 2.35 Å, 2 As at 2.46 Å
Ge ×4; neighbours 2 Se at 2.37 Å, 2 As at 2.45 Å
As ×8; neighbours 2 Ge at 2.45 Å, 1 As at 2.47 Å
Se ×8; neighbours 2 Ge at 2.35–2.37 Å
Volume 74.9 Å³ per formula unit, formation energy -14 kcal/mol

---

Tc2GeAs
Space group Cm (No. 8), 8 atoms in the conventional cell
Cell: a = 8.829 Å, b = 3.046 Å, c = 4.473 Å, β = 107.00 °
Tc ×2; neighbours 3 Ge at 2.49–2.55 Å, 4 As at 2.60–2.81 Å, 6 Tc at 2.84–3.14 Å
Tc ×2; neighbours 3 As at 2.53–2.55 Å, 4 Ge at 2.68–2.74 Å, 6 Tc at 2.84–3.14 Å
Ge ×2; neighbours 7 Tc at 2.49–2.74 Å, 2 As at 2.83 Å
As ×2; neighbours 7 Tc at 2.53–2.81 Å, 2 Ge at 2.83 Å
Volume 57.5 Å³ per formula unit, formation energy -15 kcal/mol

---

GeAs2Te4
Space group P1 (No. 1), 7 atoms in the conventional cell
Cell: a = 4.067 Å, b = 4.100 Å, c = 13.198 Å, α = 98.67 °, β = 90.28 °, γ = 119.21 °
Ge ×1; neighbours 6 Te at 2.79–3.07 Å
Te ×1; neighbours 3 As at 2.72–3.04 Å
Te ×1; neighbours 3 Ge at 2.79–3.06 Å, 2 As at 2.86–2.98 Å
Te ×1; neighbours 3 As at 2.71–2.97 Å
Te ×1; neighbours 1 As at 2.80 Å, 3 Ge at 2.82–3.07 Å
As ×1; neighbours 5 Te at 2.71–2.98 Å
As ×1; neighbours 4 Te at 2.72–3.04 Å
Volume 189.1 Å³ per formula unit, formation energy -2 kcal/mol

---

Ge5As2Te8
Space group P1 (No. 1), 15 atoms in the conventional cell
Cell: a = 5.909 Å, b = 7.093 Å, c = 11.102 Å, α = 77.38 °, β = 77.44 °, γ = 66.70 °
Ge ×1; neighbours 4 Te at 2.82–3.07 Å
Ge ×1; neighbours 3 Te at 2.73–2.82 Å
Ge ×1; neighbours 3 Te at 2.76–2.81 Å
Ge ×1; neighbours 3 Te at 2.73–2.83 Å
Ge ×1; neighbours 5 Te at 2.78–3.09 Å
Te ×1; neighbours 3 Ge at 2.77–2.82 Å
Te ×1; neighbours 3 Ge at 2.73–2.82 Å
Te ×1; neighbours 1 As at 2.60 Å, 2 Ge at 2.76–3.09 Å
Te ×1; neighbours 1 As at 2.73 Å, 2 Ge at 2.81 Å
Te ×1; neighbours 1 As at 2.62 Å, 1 Ge at 2.78 Å
Te ×1; neighbours 2 As at 2.74–2.77 Å, 1 Ge at 2.97 Å
Te ×1; neighbours 4 Ge at 2.73–3.07 Å
Te ×1; neighbours 1 As at 2.72 Å, 2 Ge at 2.83–2.97 Å
As ×1; neighbours 3 Te at 2.60–2.74 Å
As ×1; neighbours 3 Te at 2.62–2.77 Å
Volume 412.5 Å³ per formula unit, formation energy -7 kcal/mol

---

Crystal structure (±0.7 kcal/mol per atom)

Ge2As2Te5
Space group P1 (No. 1), 9 atoms in the conventional cell
Cell: a = 4.092 Å, b = 4.138 Å, c = 16.346 Å, α = 89.52 °, β = 89.80 °, γ = 60.93 °
Ge ×1 at 0.6827 0.6380 0.8924; neighbours 5 Te at 2.79–3.08 Å
Ge ×1 at 0.3505 0.3144 0.1070; neighbours 5 Te at 2.79–3.06 Å
Te ×1 at 0.3135 0.3556 0.7897; neighbours 1 As at 2.79 Å, 3 Ge at 2.81–3.08 Å
Te ×1 at 0.6543 0.6751 0.5811; neighbours 3 As at 2.72–3.08 Å
Te ×1 at 0.3193 0.3614 0.4179; neighbours 3 As at 2.70–2.99 Å
Te ×1 at 0.9721 0.0397 0.0008; neighbours 4 Ge at 2.79–3.05 Å
Te ×1 at 0.6449 0.7030 0.2118; neighbours 3 Ge at 2.79–3.06 Å, 2 As at 2.85–2.99 Å
As ×1 at 0.0302 0.9355 0.6761; neighbours 4 Te at 2.72–3.08 Å
As ×1 at 0.0324 0.9772 0.3233; neighbours 5 Te at 2.70–2.99 Å
Volume 241.9 Å³ per formula unit, formation energy -4 kcal/mol